# Lowest-energy products of mixtures of solids, 0 K (calculated)

La2Te3 + Mg -> 2 LaTe + MgTe   -3 ± 5 kcal/mol
AgF + WF6: no products of lower energy found
2 AuF3 + 3 Mn -> 2 Au + 3 MnF2   -443 ± 5 kcal/mol
Ho2O3 + 2 Sc -> 2 Ho + Sc2O3   -8 ± 3 kcal/mol
WBr6 + 3 Ca -> W + 3 CaBr2   -411 ± 5 kcal/mol
ZrO2 + WO3: no products of lower energy found
NaI + AlI3 -> NaAlI4   -5 ± 1 kcal/mol
ThCl4 + Cd: no products of lower energy found
OsO2 + Au: no products of lower energy found
SnCl2 + ZrCl4: no products of lower energy found

* * *

Ce2Se3 + Tm2Se3: no products of lower energy found
As2Te3 + 2 Al ⟶ 2 As + Al2Te3   -269 ± 30 kJ/mol
RhF3 + Pd: no products of lower energy found
EuO + Os: no products of lower energy found
Dy2S3 + B2S3: no products of lower energy found
3 TcO2 + 7 Ni ⟶ 6 NiO + Tc3Ni   -122 ± 30 kJ/mol

* * *

3 BeI2 + 2 Pr ⟶ 3 Be + 2 PrI3
Formation energies (kJ/mol): BeI2 -210; Pr 0; Be 0; PrI3 -595.
ΔE = 3×(0) + 2×(-595) − 3×(-210) − 2×(0) = -560 ± 20 kJ/mol

3 OsSe2 + 4 Al ⟶ 3 Os + 2 Al2Se3
Formation energies (kJ/mol): OsSe2 -86.7; Al 0.0; Os 0.0; Al2Se3 -508.5.
ΔE = 3×(0.0) + 2×(-508.5) − 3×(-86.7) − 4×(0.0) ≈ -757 ± 50 kJ/mol

Sb2O3 + 4 PbO ⟶ 2 Pb + Pb2Sb2O7
Formation energies (kJ/mol): Sb2O3 -714.8; PbO -217.4; Pb 0.0; Pb2Sb2O7 -1600.6.
ΔE = 2×(0.0) + 1×(-1600.6) − 1×(-714.8) − 4×(-217.4) ≈ -16 ± 20 kJ/mol

Sc2Te3 + PdTe2: no products of lower energy found

2 MnO + U ⟶ 2 Mn + UO2
Formation energies (kJ/mol): MnO -394; U 0; Mn 0; UO2 -1090.
ΔE = 2×(0) + 1×(-1090) − 2×(-394) − 1×(0) = -302 ± 10 kJ/mol

Hg2F2 + Fe ⟶ 2 Hg + FeF2
Formation energies (kJ/mol): Hg2F2 -488; Fe 0; Hg 0; FeF2 -714.
ΔE = 2×(0) + 1×(-714) − 1×(-488) − 1×(0) = -226 ± 10 kJ/mol